Crystal structure (calculated, from a machine-learned potential, ±0.7 kcal/mol per atom)

BaPrSn2S6
Space group Pmc2_1 (No. 26), 40 atoms in the conventional cell
Cell: a = 3.987 Å, b = 19.925 Å, c = 11.863 Å
Ba ×2 at 0.5000 0.0794 0.6824
Ba ×2 at 0.5000 0.3638 0.2476
Pr ×2 at 0.5000 0.1217 0.3171
Pr ×2 at 0.5000 0.5806 0.1262
Sn ×2 at 0.5000 0.2535 0.9033
Sn ×2 at 0.0000 0.0905 0.0070
Sn ×2 at 0.0000 0.2497 0.4975
Sn ×2 at 0.0000 0.5767 0.4495
S ×2 at 0.5000 0.0149 0.9415
S ×2 at 0.5000 0.1661 0.0794
S ×2 at 0.5000 0.5084 0.4015
S ×2 at 0.5000 0.7421 0.1195
S ×2 at 0.0000 0.0424 0.2042
S ×2 at 0.0000 0.1221 0.4949
S ×2 at 0.0000 0.1604 0.8334
S ×2 at 0.0000 0.2325 0.2944
S ×2 at 0.0000 0.3172 0.0488
S ×2 at 0.0000 0.3739 0.4627
S ×2 at 0.0000 0.4761 0.1467
S ×2 at 0.0000 0.6386 0.2678
Volume 235.6 Å³ per formula unit, formation energy -330 kcal/mol